## Relaxed crystal structure (computed, ±0.05 eV per atom)

### Tm5Zr3Ni16As12
Space group P-62m (No. 189), 36 atoms in the conventional cell
Cell: a = 12.681 Å, c = 3.852 Å
Tm ×3 at 0.0000 0.1832 0.5000; neighbours 8 As at 2.90–3.85 Å, 10 Ni at 3.02–3.31 Å, 4 Tm at 3.85–4.02 Å
Tm ×2 at 0.6667 0.3333 0.0000; neighbours 6 As at 2.93 Å, 9 Ni at 3.18–3.20 Å, 3 Zr at 3.75 Å, 2 Tm at 3.85 Å
Zr ×3 at 0.0000 0.5626 0.0000; neighbours 6 As at 2.64–3.30 Å, 8 Ni at 2.80–2.95 Å, 2 Tm at 3.75 Å, 2 Zr at 3.85 Å
Ni ×3 at 0.0000 0.7224 0.5000; neighbours 4 As at 2.31–2.41 Å, 4 Ni at 2.78 Å, 2 Zr at 2.80 Å, 2 Tm at 3.10 Å
Ni ×6 at 0.8075 0.1825 0.0000; neighbours 4 As at 2.32–2.42 Å, 4 Ni at 2.76–2.78 Å, 1 Zr at 2.80 Å, 3 Tm at 3.11–3.20 Å
Ni ×6 at 0.8784 0.3608 0.5000; neighbours 4 As at 2.38–2.49 Å, 3 Ni at 2.67–2.76 Å, 2 Zr at 2.95 Å, 3 Tm at 3.18–3.31 Å
Ni ×1 at 0.0000 0.0000 0.0000; neighbours 3 As at 2.25 Å, 6 Tm at 3.02 Å
As ×3 at 0.0000 0.8229 0.0000; neighbours 5 Ni at 2.25–2.42 Å, 4 Tm at 2.99 Å, 1 Zr at 3.30 Å
As ×6 at 0.6912 0.1727 0.5000; neighbours 5 Ni at 2.38–2.41 Å, 2 Zr at 2.76 Å, 3 Tm at 2.93–3.85 Å
As ×3 at 0.0000 0.3544 0.0000; neighbours 6 Ni at 2.32–2.49 Å, 1 Zr at 2.64 Å, 2 Tm at 2.90 Å
Volume 536.4 Å³ per formula unit, formation energy -33.88 eV per formula unit